# Polymorphs of YbS2 (calculated, ±0.5 kcal/mol)

1) P1, 66.0 Å³ per formula unit, energy above the lowest 5.0 kcal/mol
   Yb: 7 S at 2.66–2.88 Å
   Yb: 7 S at 2.62–2.94 Å
   S: 4 Yb at 2.62–2.88 Å
   S: 1 S at 2.08 Å, 3 Yb at 2.67–2.80 Å
   S: 1 S at 2.08 Å, 3 Yb at 2.73–2.94 Å
   S: 4 Yb at 2.66–2.78 Å

2) Fddd, 61.6 Å³ per formula unit, energy above the lowest 9.5 kcal/mol
   Yb: 8 S at 2.75–2.89 Å
   S: 2 S at 2.49 Å, 4 Yb at 2.75–2.89 Å

3) P4/nmm, 55.6 Å³ per formula unit, energy above the lowest 0.0 kcal/mol
   Yb: 9 S at 2.76–2.87 Å
   S: 4 Yb at 2.87 Å
   S: 5 Yb at 2.76–2.78 Å